# Relaxed crystal structures (calculated, ±5 kJ/mol per atom)

### MgPt2In
Space group Cm (No. 8), 8 atoms in the conventional cell
Cell: a = 9.761 Å, b = 2.968 Å, c = 4.669 Å, β = 103.63 °
Mg ×2 at 0.1366 0.5000 0.0595
In ×2 at 0.3647 0.5000 0.6935
Pt ×2 at 0.3786 0.0000 0.1975
Pt ×2 at 0.1216 0.0000 0.5495
Volume 65.7 Å³ per formula unit, formation energy −230 kJ/mol

---

### Li3SiO4
Space group Cmcm (No. 63), 32 atoms in the conventional cell
Cell: a = 7.030 Å, b = 7.646 Å, c = 6.113 Å
Li ×8 at 0.8211 0.5000 0.0000
Li ×4 at 0.5000 0.3051 0.7500
Si ×4 at 0.5000 0.6974 0.7500
O ×8 at 0.5000 0.1898 0.0295
O ×8 at 0.6590 0.5381 0.7500
Volume 82.1 Å³ per formula unit, formation energy −1854 kJ/mol